Relaxed crystal structures (computed, from a machine-learned potential, ±0.03 eV per atom)

Cs2AgAsCl6
Space group Fm-3m (No. 225), 40 atoms in the conventional cell
Cell: a = 10.318 Å
Cs ×8 at 0.2500 0.7500 0.7500
Ag ×4 at 0.0000 0.0000 0.0000
As ×4 at 0.0000 0.5000 0.0000
Cl ×24 at 0.7402 0.0000 0.0000
Volume 274.6 Å³ per formula unit, formation energy -14.24 eV per formula unit
Same arrangement of atoms: Cs2HgYCl6, Cs2CuMoBr6, RbK2TmCl6, Eu2HfTiO6

Ag7CuAs4ClO14
Space group Cc (No. 9), 108 atoms in the conventional cell
Cell: a = 10.283 Å, b = 8.962 Å, c = 16.449 Å, β = 95.06 °
Cu ×4 at 0.7176 0.9947 0.8410
Ag ×4 at 0.2544 0.2393 0.0100
Ag ×4 at 0.3626 0.2461 0.5161
Ag ×4 at 0.2252 0.8915 0.8409
Ag ×4 at 0.6209 0.2335 0.6781
Ag ×4 at 0.5013 0.4408 0.9991
Ag ×4 at 0.4394 0.0755 0.1855
Ag ×4 at 0.6821 0.2657 0.1799
As ×4 at 0.5152 0.6717 0.8422
As ×4 at 0.5723 0.0507 0.0033
As ×4 at 0.4294 0.8170 0.3455
As ×4 at 0.8864 0.0119 0.6845
Cl ×4 at 0.2071 0.0333 0.1095
O ×4 at 0.5165 0.9403 0.0737
O ×4 at 0.3293 0.0899 0.7793
O ×4 at 0.3777 0.6482 0.3706
O ×4 at 0.6799 0.0410 0.4509
O ×4 at 0.3669 0.6883 0.8764
O ×4 at 0.5869 0.1783 0.8255
O ×4 at 0.4296 0.0797 0.9377
O ×4 at 0.5106 0.4618 0.2630
O ×4 at 0.6320 0.2153 0.0348
O ×4 at 0.7439 0.0267 0.7276
O ×4 at 0.1203 0.0927 0.9119
O ×4 at 0.5659 0.8258 0.7970
O ×4 at 0.4059 0.3384 0.6523
O ×4 at 0.4030 0.3532 0.1169
Volume 377.5 Å³ per formula unit, formation energy -26.34 eV per formula unit

K2AgAsCl6
Space group Fm-3m (No. 225), 40 atoms in the conventional cell
Cell: a = 10.183 Å
K ×8 at 0.2500 0.2500 0.2500
Ag ×4 at 0.5000 0.0000 0.5000
As ×4 at 0.0000 0.5000 0.0000
Cl ×24 at 0.7416 0.0000 0.0000
Volume 264.0 Å³ per formula unit, formation energy -13.15 eV per formula unit
Same arrangement of atoms: Cs2HgBiCl6, YbEu2TaO6, K2SmAuCl6, Rb2LiBiBr6

Na2AgAsCl6
Space group Fm-3m (No. 225), 40 atoms in the conventional cell
Cell: a = 10.144 Å
Na ×8 at 0.7500 0.2500 0.2500
Ag ×4 at 0.0000 0.5000 0.0000
As ×4 at 0.5000 0.5000 0.0000
Cl ×24 at 0.2420 0.0000 0.0000
Volume 260.9 Å³ per formula unit, formation energy -11.17 eV per formula unit